## Solid-state reactions, energies at 0 K (computed, machine-learned potential)

Na2Se + CaCl2 = 2 NaCl + CaSe   -104 ± 17 kJ/mol
3 AgBr + LaN = Ag3N + LaBr3   -12 ± 30 kJ/mol
3 NaBr + GaCl3 = 3 NaCl + GaBr3   -24 ± 7 kJ/mol